## Crystal structures of K2ZrSi2O7 (calculated, ±7 meV/atom)

A) C2/m, 165.7 Å³ per formula unit, relative energy 3 meV/atom; a = 14.017 Å, b = 11.051 Å, c = 8.972 Å, β = 107.5 °
   K: 10 to 12 O at 2.74–3.35 Å
   Zr: 6 O at 2.03–2.14 Å
   Si: 4 O at 1.60–1.66 Å
   O: 1 to 2 Si at 1.60–1.66 Å, 0 to 1 Zr at 2.03–2.14 Å, 3 to 4 K at 2.74–3.35 Å

B) P2_1/c, 165.5 Å³ per formula unit, relative energy 0 meV/atom; a = 9.515 Å, b = 5.561 Å, c = 14.091 Å, β = 117.4 °
   K: 10 O at 2.71–3.34 Å
   Zr: 6 O at 2.04–2.12 Å
   Si: 4 O at 1.61–1.66 Å
   O: 1 to 2 Si at 1.61–1.66 Å, 2 to 3 K at 2.71–3.34 Å, 0 to 1 Zr at 2.04–2.12 Å

C) P-1, 167.0 Å³ per formula unit, relative energy 337 meV/atom; a = 10.928 Å, b = 11.198 Å, c = 14.023 Å, α = 66.6 °, β = 67.5 °, γ = 60.8 °
   K: 8 to 12 O at 2.41–3.54 Å
   Zr: 5 to 8 O at 2.04–2.45 Å
   Si: 2 to 4 O at 1.59–1.80 Å
   O: 0 to 2 Si at 1.59–1.80 Å, 0 to 1 Zr at 2.04–2.45 Å, 1 to 4 K at 2.41–3.54 Å, 0 to 1 O at 1.47 Å

* * *

## Relaxed crystal structures (±0.05 eV/atom)

KMg6Zr
Space group P4/mmm (No. 123), 8 atoms in the conventional cell
Cell: a = 6.675 Å, c = 4.620 Å
K ×1 at 0.0000 0.0000 0.0000
Mg ×2 at 0.5000 0.0000 0.0000
Mg ×4 at 0.7254 0.7254 0.5000
Zr ×1 at 0.5000 0.5000 0.0000
Volume 205.8 Å³ per formula unit, formation energy 0.192 eV/atom

LiCo3CuO8
Space group C2/m (No. 12), 26 atoms in the conventional cell
Cell: a = 9.741 Å, b = 5.596 Å, c = 5.779 Å, β = 125.36 °
Li ×2 at 0.5000 0.5000 0.0000
Co ×4 at 0.7500 0.2500 0.5000
Co ×2 at 0.5000 0.0000 0.5000
Cu ×2 at 0.0000 0.0000 0.5000
O ×8 at 0.4839 0.7528 0.7048
O ×4 at 0.2405 0.0000 0.7014
O ×4 at 0.2384 0.5000 0.7055
Volume 128.4 Å³ per formula unit, formation energy -1.002 eV/atom

Ca2MgMoO6
Space group Fm-3m (No. 225), 40 atoms in the conventional cell
Cell: a = 7.740 Å
Ca ×8 at 0.7500 0.2500 0.7500
Mg ×4 at 0.5000 0.5000 0.0000
Mo ×4 at 0.5000 0.0000 0.0000
O ×24 at 0.2561 0.5000 0.5000
Volume 115.9 Å³ per formula unit, formation energy -2.800 eV/atom
Same arrangement of atoms: Ba2LaSbO6, RbK2InBr6, Rb2CuYI6, Sr2SmUO6

NaH34BC12N4
Space group P6_3 (No. 173), 104 atoms in the conventional cell
Cell: a = 9.999 Å, c = 9.933 Å
Na ×2 at 0.6667 0.3333 0.9940
B ×2 at 0.6667 0.3333 0.7362
H ×6 at 0.9544 0.8284 0.0125
H ×6 at 0.8746 0.6881 0.8815
H ×6 at 0.0015 0.6794 0.0011
H ×6 at 0.6939 0.7619 0.0825
H ×6 at 0.5531 0.5670 0.1104
H ×6 at 0.6240 0.6289 0.9460
H ×6 at 0.8487 0.7274 0.2546
H ×6 at 0.9307 0.6123 0.2147
H ×6 at 0.7362 0.5038 0.4028
H ×6 at 0.5944 0.4920 0.2923
H ×2 at 0.6667 0.3333 0.6136
H ×6 at 0.5698 0.2049 0.7792
C ×6 at 0.8231 0.6154 0.2113
C ×6 at 0.7003 0.4862 0.2968
C ×6 at 0.9091 0.7059 0.9871
C ×6 at 0.6557 0.6423 0.0520
N ×6 at 0.7772 0.6037 0.0702
N ×2 at 0.6667 0.3333 0.2505
Volume 430.1 Å³ per formula unit, formation energy -0.144 eV/atom

Tb2Fe17
Space group P6_3/mmc (No. 194), 38 atoms in the conventional cell
Cell: a = 8.487 Å, c = 8.275 Å
Tb ×2 at 0.0000 0.0000 0.2500
Tb ×2 at 0.3333 0.6667 0.7500
Fe ×4 at 0.3333 0.6667 0.3935
Fe ×6 at 0.5000 0.5000 0.5000
Fe ×12 at 0.3290 0.3709 0.2500
Fe ×12 at 0.1659 0.8341 0.5170
Volume 258.1 Å³ per formula unit, formation energy 0.011 eV/atom
Same arrangement of atoms: Lu2Co17, Lu2Fe17, Er2Fe17, Gd2Fe17

Rb4MgSe4O14
Space group P1 (No. 1), 23 atoms in the conventional cell
Cell: a = 7.747 Å, b = 7.784 Å, c = 8.086 Å, α = 64.16 °, β = 79.77 °, γ = 87.98 °
Rb ×1 at 0.3620 0.5226 0.2906
Rb ×1 at 0.1887 0.8148 0.7071
Rb ×1 at 0.6061 0.5116 0.6957
Rb ×1 at 0.9190 0.2033 0.3654
Mg ×1 at 0.8038 0.1086 0.0241
Se ×1 at 0.4010 0.0379 0.2324
Se ×1 at 0.0655 0.3362 0.7427
Se ×1 at 0.6637 0.8905 0.8137
Se ×1 at 0.8616 0.7020 0.1977
O ×1 at 0.5968 0.1732 0.1497
O ×1 at 0.9167 0.3754 0.8973
O ×1 at 0.4866 0.7577 0.8851
O ×1 at 0.0302 0.6354 0.0988
O ×1 at 0.2790 0.1463 0.3493
O ×1 at 0.0186 0.4475 0.5343
O ×1 at 0.8173 0.8295 0.6911
O ×1 at 0.7231 0.5317 0.3386
O ×1 at 0.4493 0.8303 0.3992
O ×1 at 0.0257 0.1030 0.8253
O ×1 at 0.6439 0.1173 0.7408
O ×1 at 0.8971 0.8759 0.2494
O ×1 at 0.2616 0.3978 0.7452
O ×1 at 0.7325 0.8517 0.0264
Volume 431.4 Å³ per formula unit, formation energy -1.448 eV/atom

BaGa2SiSe6
Space group P1 (No. 1), 10 atoms in the conventional cell
Cell: a = 6.369 Å, b = 6.479 Å, c = 6.604 Å, α = 98.94 °, β = 103.62 °, γ = 98.06 °
Ba ×1 at 0.9946 0.9812 0.9664
Ga ×1 at 0.5299 0.3765 0.7978
Ga ×1 at 0.7947 0.5171 0.3887
Si ×1 at 0.3765 0.8077 0.5294
Se ×1 at 0.6971 0.8645 0.4389
Se ×1 at 0.4315 0.7244 0.8563
Se ×1 at 0.8817 0.4310 0.7326
Se ×1 at 0.1221 0.5801 0.2596
Se ×1 at 0.2371 0.1130 0.5473
Se ×1 at 0.5672 0.2371 0.1153
Volume 257.2 Å³ per formula unit, formation energy -1.083 eV/atom

LiFe3Sn2S8
Space group Imm2 (No. 44), 28 atoms in the conventional cell
Cell: a = 6.988 Å, b = 7.277 Å, c = 10.142 Å
Li ×2 at 0.0000 0.5000 0.9884
Fe ×4 at 0.7448 0.5000 0.3736
Fe ×2 at 0.5000 0.5000 0.7591
Sn ×4 at 0.0000 0.7557 0.6273
S ×4 at 0.7479 0.5000 0.6036
S ×4 at 0.0000 0.7183 0.3783
S ×4 at 0.5000 0.2851 0.3724
S ×4 at 0.7537 0.5000 0.1461
Volume 257.9 Å³ per formula unit, formation energy -0.593 eV/atom